# Relaxed crystal structures (computed, ±0.05 eV/atom)

### Cr2C
Space group P-3m1 (No. 164), 3 atoms in the conventional cell
Cell: a = 2.841 Å, c = 4.294 Å
Cr ×2 at 0.6667 0.3333 0.7482
C ×1 at 0.0000 0.0000 0.0000
Volume 30.0 Å³ per formula unit, formation energy -0.034 eV/atom
Same arrangement of atoms: Ta2C

---

### CrC
Space group Fm-3m (No. 225), 8 atoms in the conventional cell
Cell: a = 4.093 Å
Cr ×4 at 0.0000 0.0000 0.0000
C ×4 at 0.0000 0.5000 0.0000
Volume 17.1 Å³ per formula unit, formation energy 0.151 eV/atom
Same arrangement of atoms: TmP, TcC, SmP, LaAs